## Crystal structures (computed, machine-learned potential, ±0.03 eV/atom)

Li9Co5Mn2O16
Space group P1 (No. 1), 32 atoms in the conventional cell
Cell: a = 5.600 Å, b = 5.694 Å, c = 8.482 Å, α = 90.94 °, β = 109.23 °, γ = 90.05 °
Li ×1 at 0.6158 0.2585 0.7444; neighbours 6 O at 2.03–2.13 Å
Li ×1 at 0.2713 0.9889 0.5195; neighbours 6 O at 1.97–2.24 Å
Li ×1 at 0.1279 0.2548 0.7475; neighbours 6 O at 1.96–2.14 Å
Li ×1 at 0.7459 0.9890 0.5147; neighbours 6 O at 2.01–2.19 Å
Li ×1 at 0.3799 0.7469 0.2559; neighbours 6 O at 1.93–2.12 Å
Li ×1 at 0.8768 0.7510 0.2537; neighbours 6 O at 2.00–2.09 Å
Li ×1 at 0.4958 0.5075 0.9817; neighbours 6 O at 1.96–2.21 Å
Li ×1 at 0.9856 0.5040 0.9803; neighbours 6 O at 1.95–2.23 Å
Li ×1 at 0.6185 0.7455 0.7458; neighbours 6 O at 1.96–2.08 Å
Mn ×1 at 0.9943 0.9951 0.9916; neighbours 6 O at 1.81–2.00 Å
Mn ×1 at 0.8762 0.2513 0.2537; neighbours 6 O at 1.86–1.95 Å
Co ×1 at 0.2533 0.5021 0.5026; neighbours 6 O at 1.88–1.97 Å
Co ×1 at 0.5003 0.9999 0.9978; neighbours 6 O at 1.87–1.96 Å
Co ×1 at 0.1260 0.7487 0.7498; neighbours 6 O at 1.89–1.95 Å
Co ×1 at 0.7497 0.5019 0.5030; neighbours 6 O at 1.88–1.98 Å
Co ×1 at 0.3756 0.2501 0.2511; neighbours 6 O at 1.90–1.92 Å
O ×1 at 0.8920 0.9940 0.7658; neighbours 1 Mn at 1.81 Å, 1 Co at 1.95 Å, 4 Li at 2.01–2.13 Å
O ×1 at 0.4989 0.7262 0.4967; neighbours 2 Co at 1.89 Å, 4 Li at 1.93–2.01 Å
O ×1 at 0.3712 0.9904 0.7649; neighbours 2 Co at 1.87–1.92 Å, 4 Li at 1.97–2.10 Å
O ×1 at 0.0060 0.7288 0.5116; neighbours 3 Co at 1.91 Å, 3 Li at 2.07 Å
O ×1 at 0.6312 0.4777 0.2567; neighbours 1 Mn at 1.89 Å, 2 Co at 1.92–1.98 Å, 3 Li at 2.08–2.21 Å
O ×1 at 0.1266 0.4775 0.2574; neighbours 1 Mn at 1.90 Å, 2 Co at 1.92–1.97 Å, 3 Li at 2.09–2.23 Å
O ×1 at 0.7572 0.2321 0.0099; neighbours 1 Co at 1.93 Å, 2 Mn at 1.93–1.95 Å, 3 Li at 2.08–2.13 Å
O ×1 at 0.2561 0.2296 0.0134; neighbours 2 Co at 1.91–1.93 Å, 1 Mn at 1.94 Å, 3 Li at 2.13–2.15 Å
O ×1 at 0.3563 0.5116 0.7370; neighbours 2 Co at 1.88–1.89 Å, 4 Li at 1.96–2.03 Å
O ×1 at 0.9929 0.2650 0.4861; neighbours 1 Mn at 1.86 Å, 2 Co at 1.95 Å, 3 Li at 2.10–2.17 Å
O ×1 at 0.8793 0.5104 0.7370; neighbours 2 Co at 1.88–1.91 Å, 4 Li at 1.95–2.07 Å
O ×1 at 0.4941 0.2711 0.4884; neighbours 3 Co at 1.90 Å, 3 Li at 2.05–2.11 Å
O ×1 at 0.1193 0.0217 0.2412; neighbours 2 Mn at 1.92–2.00 Å, 1 Co at 1.92 Å, 3 Li at 2.08–2.24 Å
O ×1 at 0.6231 0.0228 0.2428; neighbours 1 Mn at 1.90 Å, 2 Co at 1.91–1.96 Å, 3 Li at 2.08–2.19 Å
O ×1 at 0.2456 0.7712 0.9927; neighbours 1 Mn at 1.90 Å, 2 Co at 1.92–1.95 Å, 3 Li at 2.08–2.12 Å
O ×1 at 0.7574 0.7746 0.0051; neighbours 1 Mn at 1.86 Å, 1 Co at 1.92 Å, 4 Li at 2.00–2.08 Å
Volume 255.3 Å³ per formula unit, formation energy −1.893 eV/atom

Li3CoMnO5
Space group Cm (No. 8), 40 atoms in the conventional cell
Cell: a = 15.126 Å, b = 2.845 Å, c = 8.076 Å, β = 104.66 °
Li ×2 at 0.1054 0.5000 0.3075; neighbours 6 O at 1.95–2.21 Å
Li ×2 at 0.3881 0.0000 0.6814; neighbours 6 O at 1.94–2.29 Å
Li ×2 at 0.2054 0.0000 0.1131; neighbours 6 O at 1.94–2.25 Å
Li ×2 at 0.0042 0.0000 0.5101; neighbours 6 O at 2.05–2.21 Å
Li ×2 at 0.2871 0.5000 0.8856; neighbours 6 O at 1.91–2.33 Å
Li ×2 at 0.3029 0.5000 0.4032; neighbours 6 O at 2.06–2.11 Å
Mn ×2 at 0.4996 0.5000 0.9955; neighbours 6 O at 1.86–1.94 Å
Mn ×2 at 0.3990 0.0000 0.2096; neighbours 6 O at 1.75–2.06 Å
Co ×2 at 0.1008 0.5000 0.8049; neighbours 6 O at 1.87–1.96 Å
Co ×2 at 0.2044 0.0000 0.5730; neighbours 6 O at 1.78–2.36 Å
O ×2 at 0.4131 0.0000 0.9618; neighbours 3 Mn at 1.91–2.06 Å, 3 Li at 2.20–2.33 Å
O ×2 at 0.1962 0.0000 0.3487; neighbours 1 Co at 1.78 Å, 5 Li at 1.94–2.11 Å
O ×2 at 0.0092 0.0000 0.7701; neighbours 1 Mn at 1.86 Å, 2 Co at 1.96 Å, 3 Li at 2.08–2.29 Å
O ×2 at 0.3144 0.5000 0.1510; neighbours 2 Mn at 1.89 Å, 4 Li at 2.08–2.14 Å
O ×2 at 0.1044 0.5000 0.5754; neighbours 3 Co at 1.87–2.08 Å, 3 Li at 2.05–2.17 Å
O ×2 at 0.2980 0.5000 0.6553; neighbours 4 Li at 1.91–2.06 Å, 2 Co at 2.00 Å
O ×2 at 0.0871 0.5000 0.0403; neighbours 2 Mn at 1.91 Å, 1 Co at 1.96 Å, 3 Li at 2.10–2.25 Å
O ×2 at 0.4035 0.0000 0.4282; neighbours 1 Mn at 1.75 Å, 5 Li at 2.06–2.12 Å
O ×2 at 0.1864 0.0000 0.8546; neighbours 3 Co at 1.90–2.36 Å, 3 Li at 2.03–2.05 Å
O ×2 at 0.4908 0.5000 0.2307; neighbours 3 Mn at 1.94–1.96 Å, 3 Li at 2.21 Å
Volume 84.1 Å³ per formula unit, formation energy −1.925 eV/atom

Li7Co3Mn2O12
Space group P2 (No. 3), 24 atoms in the conventional cell
Cell: a = 4.851 Å, b = 8.485 Å, c = 4.944 Å, β = 108.60 °
Li ×1 at 0.5000 0.8257 0.0000; neighbours 6 O at 1.96–2.12 Å
Li ×1 at 0.0000 0.6433 0.0000; neighbours 6 O at 1.99–2.26 Å
Li ×1 at 0.5000 0.4902 0.0000; neighbours 6 O at 1.96–2.21 Å
Li ×1 at 0.0000 0.3479 0.0000; neighbours 6 O at 2.06–2.20 Å
Li ×1 at 0.5000 0.1819 0.0000; neighbours 6 O at 1.93–2.18 Å
Li ×1 at 0.0000 0.0070 0.0000; neighbours 6 O at 2.04–2.10 Å
Li ×1 at 0.0000 0.4923 0.5000; neighbours 6 O at 1.97–2.08 Å
Mn ×1 at 0.5000 0.0049 0.5000; neighbours 6 O at 1.88–1.94 Å
Mn ×1 at 0.0000 0.8248 0.5000; neighbours 6 O at 1.82–1.99 Å
Co ×1 at 0.5000 0.6641 0.5000; neighbours 6 O at 1.87–1.99 Å
Co ×1 at 0.5000 0.3375 0.5000; neighbours 6 O at 1.89–1.97 Å
Co ×1 at 0.0000 0.1705 0.5000; neighbours 6 O at 1.87–1.98 Å
O ×2 at 0.7548 0.9985 0.2785; neighbours 2 Mn at 1.90–1.99 Å, 1 Co at 1.98 Å, 3 Li at 2.09–2.18 Å
O ×2 at 0.2568 0.8386 0.2782; neighbours 2 Mn at 1.91–1.94 Å, 1 Co at 1.99 Å, 3 Li at 2.08–2.26 Å
O ×2 at 0.7567 0.6794 0.2738; neighbours 1 Mn at 1.82 Å, 1 Co at 1.93 Å, 4 Li at 1.96–2.21 Å
O ×2 at 0.2825 0.5020 0.2732; neighbours 2 Co at 1.87 Å, 4 Li at 1.96–2.06 Å
O ×2 at 0.7547 0.3227 0.2741; neighbours 2 Co at 1.87–1.92 Å, 4 Li at 1.93–2.08 Å
O ×2 at 0.2609 0.1638 0.2800; neighbours 1 Mn at 1.88 Å, 2 Co at 1.92–1.97 Å, 3 Li at 2.04–2.20 Å
Volume 192.9 Å³ per formula unit, formation energy −1.935 eV/atom

Li7Co3Mn2O12
Space group Cm (No. 8), 48 atoms in the conventional cell
Cell: a = 14.944 Å, b = 2.810 Å, c = 11.474 Å, β = 124.44 °
Li ×2 at 0.6431 0.5000 0.7172; neighbours 6 O at 1.95–2.44 Å
Li ×2 at 0.5124 0.0000 0.2688; neighbours 6 O at 1.91–2.22 Å
Li ×2 at 0.8274 0.0000 0.7353; neighbours 6 O at 1.95–2.23 Å
Li ×2 at 0.1746 0.0000 0.2614; neighbours 6 O at 1.95–2.27 Å
Li ×2 at 0.4820 0.0000 0.7296; neighbours 6 O at 1.92–2.47 Å
Li ×2 at 0.3643 0.5000 0.2905; neighbours 5 O at 1.90–2.27 Å
Li ×2 at 0.5019 0.0000 0.5033; neighbours 6 O at 2.03–2.08 Å
Mn ×2 at 0.6615 0.5000 0.9979; neighbours 6 O at 1.92–2.22 Å, 2 Mn at 2.81 Å
Mn ×2 at 0.3392 0.5000 0.0072; neighbours 6 O at 1.88–1.95 Å, 2 Mn at 2.81 Å
Co ×2 at 0.6649 0.5000 0.4987; neighbours 6 O at 1.81–1.95 Å
Co ×2 at 0.9940 0.5000 0.9934; neighbours 6 O at 1.90–1.92 Å
Co ×2 at 0.3359 0.5000 0.4995; neighbours 6 O at 1.84–1.97 Å
O ×2 at 0.6814 0.0000 0.8976; neighbours 3 Mn at 1.94 Å, 3 Li at 2.29–2.47 Å
O ×2 at 0.5177 0.5000 0.3855; neighbours 1 Co at 1.81 Å, 5 Li at 1.90–2.05 Å
O ×2 at 0.8389 0.5000 0.8939; neighbours 2 Mn at 1.91 Å, 1 Co at 1.92 Å, 3 Li at 2.23–2.44 Å
O ×2 at 0.6762 0.0000 0.3914; neighbours 3 Co at 1.94–1.97 Å, 3 Li at 2.02–2.04 Å
O ×2 at 0.4903 0.5000 0.8797; neighbours 2 Co at 1.90 Å, 3 Li at 2.03–2.17 Å, 1 Mn at 2.11 Å
O ×2 at 0.3330 0.0000 0.3853; neighbours 2 Co at 1.90 Å, 4 Li at 1.95–2.08 Å
O ×2 at 0.6692 0.0000 0.6136; neighbours 2 Co at 1.90 Å, 4 Li at 1.95–2.07 Å
O ×2 at 0.4912 0.5000 0.1051; neighbours 1 Mn at 1.88 Å, 2 Co at 1.92 Å, 3 Li at 2.22–2.27 Å
O ×2 at 0.3227 0.0000 0.6042; neighbours 3 Co at 1.93–1.95 Å, 3 Li at 1.97–2.03 Å
O ×2 at 0.1498 0.5000 0.1029; neighbours 1 Co at 1.92 Å, 2 Mn at 1.92 Å, 2 Li at 2.16 Å
O ×2 at 0.4853 0.5000 0.6180; neighbours 1 Co at 1.84 Å, 5 Li at 1.92–2.03 Å
O ×2 at 0.3417 0.0000 0.1201; neighbours 3 Mn at 1.90–2.22 Å, 3 Li at 2.12–2.27 Å
Volume 198.7 Å³ per formula unit, formation energy −1.867 eV/atom